## Crystal structures (computed, ±0.05 eV per atom)

### CrMn2Fe
Space group P2/m (No. 10), 4 atoms in the conventional cell
Cell: a = 2.473 Å, b = 4.055 Å, c = 4.751 Å, β = 99.11 °
Mn ×2; neighbours 6 Mn at 2.47–2.87 Å, 4 Cr at 2.47–2.89 Å, 4 Fe at 2.48–2.86 Å
Cr ×1; neighbours 8 Mn at 2.47–2.89 Å, 2 Cr at 2.47 Å, 4 Fe at 2.50–2.85 Å
Fe ×1; neighbours 2 Fe at 2.47 Å, 8 Mn at 2.48–2.86 Å, 4 Cr at 2.50–2.85 Å
Volume 47.0 Å³ per formula unit, formation energy 0.38 eV per formula unit

---

### Dy2Nb2O7
Space group I4_1md (No. 109), 44 atoms in the conventional cell
Cell: a = 7.188 Å, c = 10.352 Å
Dy ×8; neighbours 8 O at 2.21–2.49 Å
Nb ×8; neighbours 6 O at 1.98–2.17 Å
O ×4; neighbours 4 Dy at 2.21 Å
O ×16; neighbours 2 Nb at 1.98–2.12 Å, 2 Dy at 2.37–2.49 Å
O ×4; neighbours 2 Nb at 1.99 Å, 2 Dy at 2.44 Å
O ×4; neighbours 2 Nb at 2.17 Å, 2 Dy at 2.35 Å
Volume 133.7 Å³ per formula unit, formation energy -36.37 eV per formula unit

---

### Li2YCPO7
Space group P2_1/m (No. 11), 24 atoms in the conventional cell
Cell: a = 4.662 Å, b = 6.592 Å, c = 9.478 Å, β = 97.83 °
Li ×4; neighbours 4 O at 1.96–2.15 Å
Y ×2; neighbours 7 O at 2.21–2.51 Å
P ×2; neighbours 4 O at 1.52–1.55 Å
C ×2; neighbours 3 O at 1.26–1.31 Å
O ×2; neighbours 1 C at 1.26 Å, 2 Li at 1.98 Å
O ×2; neighbours 1 C at 1.28 Å, 2 Li at 2.05 Å, 1 Y at 2.50 Å
O ×2; neighbours 1 C at 1.31 Å, 2 Li at 2.15 Å, 1 Y at 2.30 Å
O ×4; neighbours 1 P at 1.52 Å, 1 Li at 1.96 Å, 1 Y at 2.21 Å
O ×2; neighbours 1 P at 1.55 Å, 2 Y at 2.39–2.51 Å
O ×2; neighbours 1 P at 1.54 Å, 1 Y at 2.23 Å
Volume 144.3 Å³ per formula unit, formation energy -31.98 eV per formula unit